Relaxed crystal structures (calculated, from a machine-learned potential, ±1.2 kcal/mol per atom)

Ba10Co7Ir3O30
Space group P3m1 (No. 156), 50 atoms in the conventional cell
Cell: a = 5.648 Å, c = 23.354 Å
Ba ×1 at 0.6667 0.3333 0.7500; neighbours 12 O at 2.83–2.87 Å
Ba ×1 at 0.6667 0.3333 0.2509; neighbours 12 O at 2.81–2.88 Å
Ba ×1 at 0.0000 0.0000 0.0474; neighbours 12 O at 2.83–2.92 Å
Ba ×1 at 0.3333 0.6667 0.9586; neighbours 12 O at 2.84–3.00 Å
Ba ×1 at 0.3333 0.6667 0.5412; neighbours 12 O at 2.84–3.00 Å
Ba ×1 at 0.0000 0.0000 0.4538; neighbours 12 O at 2.83–2.94 Å
Ba ×1 at 0.0000 0.0000 0.6400; neighbours 12 O at 2.78–3.12 Å
Ba ×1 at 0.3333 0.6667 0.3509; neighbours 12 O at 2.82–2.99 Å
Ba ×1 at 0.3333 0.6667 0.1479; neighbours 12 O at 2.82–2.91 Å
Ba ×1 at 0.0000 0.0000 0.8597; neighbours 12 O at 2.77–3.11 Å
Co ×1 at 0.0000 0.0000 0.3142; neighbours 6 O at 1.87–2.17 Å
Co ×1 at 0.6667 0.3333 0.6015; neighbours 6 O at 1.87–1.96 Å, 1 Co at 2.43 Å
Co ×1 at 0.6667 0.3333 0.3941; neighbours 6 O at 1.89 Å, 1 Co at 2.42 Å
Co ×1 at 0.6667 0.3333 0.1047; neighbours 6 O at 1.87–1.95 Å, 1 Co at 2.41 Å
Co ×1 at 0.6667 0.3333 0.8984; neighbours 6 O at 1.87–1.96 Å, 1 Co at 2.41 Å
Co ×1 at 0.6667 0.3333 0.4976; neighbours 6 O at 1.87–1.89 Å, 2 Co at 2.42 Å
Co ×1 at 0.6667 0.3333 0.0016; neighbours 6 O at 1.87 Å, 2 Co at 2.41 Å
Ir ×1 at 0.0000 0.0000 0.1965; neighbours 6 O at 1.92–1.95 Å
Ir ×1 at 0.3333 0.6667 0.8072; neighbours 6 O at 1.94–2.01 Å
Ir ×1 at 0.3333 0.6667 0.6926; neighbours 6 O at 1.94–2.01 Å
O ×3 at 0.5012 0.0025 0.6487; neighbours 1 Ir at 1.94 Å, 1 Co at 1.96 Å, 4 Ba at 2.83–3.00 Å
O ×3 at 0.8289 0.6578 0.3501; neighbours 2 Co at 1.87–1.89 Å, 4 Ba at 2.81–2.94 Å
O ×3 at 0.8348 0.6695 0.1497; neighbours 1 Ir at 1.95 Å, 1 Co at 1.95 Å, 4 Ba at 2.82–2.89 Å
O ×3 at 0.5012 0.0024 0.8513; neighbours 1 Ir at 1.94 Å, 1 Co at 1.96 Å, 4 Ba at 2.83–3.00 Å
O ×3 at 0.8135 0.6270 0.5504; neighbours 2 Co at 1.87–1.89 Å, 4 Ba at 2.78–2.90 Å
O ×3 at 0.5188 0.0376 0.4470; neighbours 2 Co at 1.87–1.90 Å, 4 Ba at 2.83–2.89 Å
O ×3 at 0.5198 0.0397 0.0531; neighbours 2 Co at 1.87 Å, 4 Ba at 2.83–2.87 Å
O ×3 at 0.8139 0.6279 0.9494; neighbours 2 Co at 1.87–1.89 Å, 4 Ba at 2.77–2.92 Å
O ×3 at 0.1805 0.8195 0.7500; neighbours 2 Ir at 2.01 Å, 4 Ba at 2.83–3.12 Å
O ×3 at 0.1539 0.8461 0.2474; neighbours 1 Ir at 1.92 Å, 1 Co at 2.17 Å, 4 Ba at 2.83–2.99 Å
Volume 645.3 Å³ per formula unit, formation energy -2251 kcal/mol

---

CoCuTiS4
Space group Ima2 (No. 46), 28 atoms in the conventional cell
Cell: a = 6.943 Å, b = 9.672 Å, c = 6.831 Å
Ti ×4 at 0.7500 0.7713 0.7211; neighbours 6 S at 2.30–2.56 Å
Co ×4 at 0.0000 0.0000 0.5084; neighbours 6 S at 2.30–2.33 Å
Cu ×4 at 0.2500 0.8745 0.0255; neighbours 4 S at 2.22–2.28 Å
S ×8 at 0.9932 0.7371 0.9870; neighbours 1 Cu at 2.24 Å, 1 Co at 2.30 Å, 2 Ti at 2.33–2.50 Å
S ×4 at 0.2500 0.9908 0.7345; neighbours 1 Cu at 2.28 Å, 1 Ti at 2.30 Å, 2 Co at 2.33 Å
S ×4 at 0.2500 0.0110 0.2866; neighbours 1 Cu at 2.22 Å, 2 Co at 2.31 Å, 1 Ti at 2.56 Å
Volume 114.7 Å³ per formula unit, formation energy -144 kcal/mol

---

V2H4P2O11
Space group P2_1/c (No. 14), 76 atoms in the conventional cell
Cell: a = 10.958 Å, b = 7.318 Å, c = 11.141 Å, β = 119.68 °
V ×4 at 0.7399 0.4407 0.3797; neighbours 6 O at 1.70–2.08 Å
V ×4 at 0.7567 0.0360 0.3695; neighbours 6 O at 1.60–2.21 Å
P ×4 at 0.9689 0.7429 0.6000; neighbours 4 O at 1.50–1.57 Å
P ×4 at 0.5281 0.7392 0.3841; neighbours 4 O at 1.50–1.57 Å
H ×4 at 0.8205 0.2475 0.5918; neighbours 1 O at 0.97 Å
H ×4 at 0.5952 0.2381 0.5034; neighbours 1 O at 1.02 Å
H ×4 at 0.6265 0.8833 0.6469; neighbours 1 O at 1.00 Å
H ×4 at 0.9250 0.6701 0.7619; neighbours 1 O at 0.98 Å
O ×4 at 0.7363 0.2461 0.5011; neighbours 1 H at 0.97 Å, 2 V at 1.98–2.21 Å
O ×4 at 0.5009 0.7844 0.5064; neighbours 1 H at 1.02 Å, 1 P at 1.57 Å
O ×4 at 0.0012 0.7287 0.7534; neighbours 1 H at 0.98 Å, 1 P at 1.57 Å
O ×4 at 0.7013 0.5641 0.2360; neighbours 1 H at 1.00 Å, 1 V at 1.70 Å
O ×4 at 0.7837 0.9355 0.2569; neighbours 1 V at 1.60 Å
O ×4 at 0.8863 0.5757 0.5232; neighbours 1 P at 1.51 Å, 1 V at 1.89 Å
O ×4 at 0.5979 0.5543 0.4092; neighbours 1 P at 1.51 Å, 1 V at 1.93 Å
O ×4 at 0.8987 0.9225 0.5406; neighbours 1 P at 1.50 Å, 1 V at 1.95 Å
O ×4 at 0.6121 0.8960 0.3773; neighbours 1 P at 1.50 Å, 1 V at 1.92 Å
O ×4 at 0.1153 0.7405 0.6119; neighbours 1 P at 1.54 Å, 2 V at 2.03–2.10 Å
O ×4 at 0.3848 0.7316 0.2493; neighbours 1 P at 1.55 Å, 2 V at 2.04–2.08 Å
Volume 194.0 Å³ per formula unit, formation energy -899 kcal/mol

---

Na3GaHfSiP2O12
Space group Cc (No. 9), 80 atoms in the conventional cell
Cell: a = 15.480 Å, b = 8.753 Å, c = 9.141 Å, β = 125.96 °
Na ×4 at 0.7437 0.2664 0.4719; neighbours 6 O at 2.29–2.83 Å
Na ×4 at 0.9912 0.3710 0.7392; neighbours 8 O at 2.33–2.92 Å
Na ×4 at 0.3309 0.5622 0.8779; neighbours 8 O at 2.29–3.00 Å
Hf ×4 at 0.6025 0.7455 0.1488; neighbours 6 O at 2.00–2.13 Å
Ga ×4 at 0.8976 0.2781 0.3298; neighbours 5 O at 1.80–2.07 Å
Si ×4 at 0.8602 0.5909 0.4525; neighbours 4 O at 1.61 Å
P ×4 at 0.9899 0.0249 0.7749; neighbours 4 O at 1.51–1.55 Å
P ×4 at 0.6490 0.1048 0.0468; neighbours 4 O at 1.52–1.56 Å
O ×4 at 0.8542 0.4065 0.4343; neighbours 1 Si at 1.62 Å, 1 Ga at 1.84 Å, 2 Na at 2.29–2.33 Å
O ×4 at 0.6604 0.9282 0.0734; neighbours 1 P at 1.56 Å, 1 Hf at 2.13 Å, 3 Na at 2.47–2.65 Å
O ×4 at 0.0393 0.9232 0.7052; neighbours 1 P at 1.54 Å, 1 Hf at 2.00 Å, 1 Na at 2.84 Å
O ×4 at 0.9493 0.9225 0.8591; neighbours 1 P at 1.54 Å, 1 Ga at 1.88 Å, 1 Na at 2.29 Å
O ×4 at 0.7497 0.1757 0.2104; neighbours 1 P at 1.52 Å, 1 Ga at 2.07 Å, 2 Na at 2.45–2.57 Å
O ×4 at 0.7552 0.6767 0.2877; neighbours 1 Si at 1.61 Å, 1 Hf at 2.01 Å, 2 Na at 2.48–2.83 Å
O ×4 at 0.1378 0.6300 0.8691; neighbours 1 P at 1.54 Å, 1 Hf at 2.06 Å, 2 Na at 2.92–3.00 Å
O ×4 at 0.8815 0.6199 0.6448; neighbours 1 Si at 1.61 Å, 1 Ga at 1.80 Å, 1 Na at 2.58 Å
O ×4 at 0.5509 0.1606 0.0316; neighbours 1 P at 1.52 Å, 1 Ga at 2.04 Å, 1 Na at 2.57 Å
O ×4 at 0.9583 0.6627 0.4578; neighbours 1 Si at 1.62 Å, 1 Hf at 2.02 Å, 2 Na at 2.35–2.92 Å
O ×4 at 0.8992 0.1178 0.6225; neighbours 1 P at 1.51 Å, 3 Na at 2.34–2.51 Å
O ×4 at 0.0791 0.1304 0.9223; neighbours 1 P at 1.55 Å, 1 Hf at 2.13 Å, 2 Na at 2.48–2.53 Å
Volume 250.6 Å³ per formula unit, formation energy -1290 kcal/mol

---

NaNd9Ge6O26
Space group P3 (No. 143), 42 atoms in the conventional cell
Cell: a = 9.671 Å, c = 7.099 Å
Na ×1 at 0.3333 0.6667 0.4900; neighbours 6 O at 2.40–2.53 Å
Nd ×1 at 0.6667 0.3333 0.9985; neighbours 9 O at 2.38–2.79 Å
Nd ×1 at 0.6667 0.3333 0.4996; neighbours 9 O at 2.38–2.77 Å
Nd ×1 at 0.3333 0.6667 0.9973; neighbours 9 O at 2.42–2.77 Å
Nd ×3 at 0.9904 0.7621 0.7472; neighbours 8 O at 2.27–3.16 Å
Nd ×3 at 0.0072 0.2403 0.2494; neighbours 7 O at 2.29–2.62 Å
Ge ×3 at 0.5964 0.6280 0.7462; neighbours 4 O at 1.73–1.75 Å
Ge ×3 at 0.3976 0.3739 0.2482; neighbours 4 O at 1.71–1.76 Å
O ×3 at 0.6943 0.7678 0.5678; neighbours 1 Ge at 1.75 Å, 3 Nd at 2.35–3.16 Å
O ×3 at 0.3476 0.2443 0.0539; neighbours 1 Ge at 1.76 Å, 3 Nd at 2.39–2.79 Å
O ×3 at 0.3501 0.2479 0.4436; neighbours 1 Ge at 1.75 Å, 3 Nd at 2.38–2.77 Å
O ×3 at 0.6500 0.7501 0.9463; neighbours 1 Ge at 1.75 Å, 3 Nd at 2.37–2.77 Å
O ×3 at 0.6800 0.5041 0.7498; neighbours 1 Ge at 1.75 Å, 3 Nd at 2.38–2.78 Å
O ×3 at 0.3010 0.4815 0.2449; neighbours 1 Ge at 1.71 Å, 1 Na at 2.40 Å, 2 Nd at 2.42–2.62 Å
O ×1 at 0.0000 0.0000 0.7788; neighbours 3 Nd at 2.27 Å
O ×1 at 0.0000 0.0000 0.2559; neighbours 3 Nd at 2.29 Å
O ×3 at 0.3900 0.5198 0.7469; neighbours 1 Ge at 1.73 Å, 2 Nd at 2.44–2.50 Å, 1 Na at 2.53 Å
O ×3 at 0.6074 0.4765 0.2490; neighbours 1 Ge at 1.76 Å, 3 Nd at 2.43–2.49 Å
Volume 575.0 Å³ per formula unit, formation energy -2960 kcal/mol

---

Ni6OF11
Space group Amm2 (No. 38), 36 atoms in the conventional cell
Cell: a = 3.059 Å, b = 6.572 Å, c = 19.505 Å
Ni ×2 at 0.0000 0.0000 0.9994; neighbours 6 F at 1.99 Å
Ni ×2 at 0.5000 0.0000 0.5041; neighbours 1 O at 1.87 Å, 5 F at 2.00 Å
Ni ×2 at 0.5000 0.0000 0.8317; neighbours 6 F at 1.97–2.00 Å
Ni ×2 at 0.0000 0.0000 0.6610; neighbours 2 O at 1.94 Å, 4 F at 2.01–2.04 Å
Ni ×2 at 0.0000 0.5000 0.8353; neighbours 6 F at 1.99 Å
Ni ×2 at 0.5000 0.5000 0.6678; neighbours 6 F at 1.98–2.00 Å
O ×2 at 0.5000 0.0000 0.6001; neighbours 3 Ni at 1.87–1.94 Å
F ×2 at 0.5000 0.0000 0.9338; neighbours 3 Ni at 1.99 Å
F ×4 at 0.0000 0.6974 0.9993; neighbours 3 Ni at 1.99–2.01 Å
F ×4 at 0.0000 0.3046 0.6672; neighbours 3 Ni at 2.00 Å
F ×4 at 0.0000 0.8032 0.8334; neighbours 3 Ni at 1.99 Å
F ×2 at 0.5000 0.5000 0.9013; neighbours 3 Ni at 2.00 Å
F ×2 at 0.5000 0.0000 0.7305; neighbours 3 Ni at 1.97–2.04 Å
F ×2 at 0.5000 0.5000 0.7693; neighbours 3 Ni at 1.98–2.00 Å
F ×2 at 0.5000 0.5000 0.5656; neighbours 3 Ni at 1.99 Å
Volume 196.0 Å³ per formula unit, formation energy -876 kcal/mol


Relaxed crystal structures (±0.7 kcal/mol per atom)

Ba4Ir3O10
Space group P2_1/c (No. 14), 34 atoms in the conventional cell
Cell: a = 7.225 Å, b = 13.100 Å, c = 5.738 Å, β = 112.62 °
Ba ×4 at 0.0805 0.3627 0.5336
Ba ×4 at 0.4816 0.3876 0.2365
Ir ×2 at 0.0000 0.0000 0.5000
Ir ×4 at 0.7560 0.1498 0.3663
O ×4 at 0.2363 0.7284 0.4286
O ×4 at 0.5358 0.6523 0.2722
O ×4 at 0.2139 0.5407 0.8670
O ×4 at 0.2251 0.5261 0.3406
O ×4 at 0.9278 0.8489 0.4776
Volume 250.7 Å³ per formula unit, formation energy -774 kcal/mol

BaIrO3
Space group C2/m (No. 12), 60 atoms in the conventional cell
Cell: a = 9.995 Å, b = 5.734 Å, c = 14.860 Å, β = 103.44 °
Ba ×4 at 0.7720 0.0000 0.2490
Ba ×4 at 0.8665 0.5000 0.0733
Ba ×4 at 0.1474 0.0000 0.4237
Ir ×4 at 0.0795 0.0000 0.1747
Ir ×2 at 0.0000 0.0000 0.0000
Ir ×4 at 0.9638 0.5000 0.3255
Ir ×2 at 0.0000 0.5000 0.5000
O ×4 at 0.7863 0.5000 0.2293
O ×8 at 0.0477 0.7524 0.2621
O ×4 at 0.8852 0.0000 0.0963
O ×8 at 0.6149 0.2596 0.0837
O ×8 at 0.8980 0.2661 0.4063
O ×4 at 0.1429 0.5000 0.4237
Volume 69.0 Å³ per formula unit, formation energy -209 kcal/mol

Ba4IrO6
Space group C2/c (No. 15), 44 atoms in the conventional cell
Cell: a = 10.251 Å, b = 10.144 Å, c = 7.250 Å, β = 90.42 °
Ba ×4 at 0.5000 0.1170 0.7500
Ba ×8 at 0.1846 0.9331 0.6171
Ba ×4 at 0.0000 0.2475 0.7500
Ir ×4 at 0.7500 0.2500 0.0000
O ×8 at 0.3561 0.9145 0.9290
O ×8 at 0.5794 0.3495 0.9384
O ×8 at 0.2441 0.1822 0.7725
Volume 188.5 Å³ per formula unit, formation energy -619 kcal/mol